## Crystal structures (calculated, ±0.05 eV/atom)

### Li3InBr6
Space group C2/c (No. 15), 40 atoms in the conventional cell
Cell: a = 6.664 Å, b = 11.529 Å, c = 12.793 Å, β = 100.55 °
Li ×8 at 0.7388 0.9202 0.4993; neighbours 6 Br at 2.65–2.81 Å
Li ×4 at 0.5000 0.0916 0.2500; neighbours 6 Br at 2.67–2.83 Å
In ×4 at 0.2500 0.7500 0.5000; neighbours 6 Br at 2.64–2.69 Å
Br ×8 at 0.3817 0.2477 0.3803; neighbours 1 In at 2.64 Å, 3 Li at 2.67–2.78 Å
Br ×8 at 0.8656 0.0858 0.3787; neighbours 1 In at 2.65 Å, 3 Li at 2.68–2.81 Å
Br ×8 at 0.3713 0.9157 0.3773; neighbours 3 Li at 2.65–2.83 Å, 1 In at 2.69 Å
Volume 241.6 Å³ per formula unit, formation energy -1.461 eV/atom

### Sr2TiSnO6
Space group Fm-3m (No. 225), 40 atoms in the conventional cell
Cell: a = 7.922 Å
Sr ×8 at 0.7500 0.7500 0.7500; neighbours 12 O at 2.80 Å
Ti ×4 at 0.0000 0.5000 0.5000; neighbours 6 O at 1.94 Å
Sn ×4 at 0.0000 0.5000 0.0000; neighbours 6 O at 2.02 Å
O ×24 at 0.7553 0.0000 0.0000; neighbours 1 Ti at 1.94 Å, 1 Sn at 2.02 Å, 4 Sr at 2.80 Å
Volume 124.3 Å³ per formula unit, formation energy -3.026 eV/atom

### BaSrCaWO6
Space group F-43m (No. 216), 40 atoms in the conventional cell
Cell: a = 8.482 Å
Ba ×4 at 0.0000 0.0000 0.0000; neighbours 12 O at 3.01 Å
Sr ×4 at 0.7500 0.7500 0.2500; neighbours 6 O at 2.33 Å
Ca ×4 at 0.5000 0.5000 0.5000; neighbours 12 O at 3.01 Å
W ×4 at 0.7500 0.2500 0.2500; neighbours 6 O at 1.91 Å
O ×24 at 0.5250 0.2500 0.2500; neighbours 1 W at 1.91 Å, 1 Sr at 2.33 Å, 2 Ba at 3.01 Å, 2 Ca at 3.01 Å
Volume 152.6 Å³ per formula unit, formation energy -2.828 eV/atom

### SmV2Fe5Co5
Space group Imm2 (No. 44), 26 atoms in the conventional cell
Cell: a = 4.689 Å, b = 8.489 Å, c = 8.402 Å
Sm ×2 at 0.0000 0.0000 0.0018; neighbours 8 Co at 3.00–3.06 Å, 2 V at 3.02–3.05 Å, 10 Fe at 3.03–3.23 Å, 2 Sm at 4.69 Å
V ×2 at 0.0000 0.0000 0.6389; neighbours 1 V at 2.34 Å, 6 Fe at 2.60 Å, 6 Co at 2.61–2.87 Å, 1 Sm at 3.05 Å
V ×2 at 0.0000 0.0000 0.3606; neighbours 1 V at 2.34 Å, 4 Fe at 2.59 Å, 8 Co at 2.60–2.88 Å, 1 Sm at 3.02 Å
Fe ×8 at 0.2506 0.2487 0.2498; neighbours 3 Fe at 2.34–2.44 Å, 5 Co at 2.41–2.59 Å, 2 V at 2.59–2.61 Å, 2 Sm at 3.19–3.23 Å
Fe ×2 at 0.5000 0.0000 0.7740; neighbours 4 Fe at 2.44 Å, 4 Co at 2.58–2.69 Å, 2 V at 2.60 Å, 2 Sm at 3.03 Å
Co ×4 at 0.0000 0.2741 0.4991; neighbours 5 Fe at 2.41–2.69 Å, 2 V at 2.60 Å, 3 Co at 2.61–2.70 Å, 2 Sm at 3.03 Å
Co ×2 at 0.5000 0.0000 0.2251; neighbours 4 Fe at 2.42 Å, 4 Co at 2.60–2.70 Å, 2 V at 2.61 Å, 2 Sm at 3.00 Å
Co ×4 at 0.5000 0.8604 0.5011; neighbours 4 Co at 2.37–2.61 Å, 5 Fe at 2.58 Å, 4 V at 2.87 Å, 1 Sm at 3.06 Å
Volume 167.2 Å³ per formula unit, formation energy -0.037 eV/atom